## Relaxed crystal structures (computed, ±5 kJ/mol per atom)

### EuNi2As2
Space group I4/mmm (No. 139), 10 atoms in the conventional cell
Cell: a = 4.085 Å, c = 10.085 Å
Eu ×2; neighbours 10 As at 3.18–3.71 Å, 8 Ni at 3.24 Å, 4 Eu at 4.09 Å
Ni ×4; neighbours 4 As at 2.36 Å, 4 Ni at 2.89 Å, 4 Eu at 3.24 Å
As ×4; neighbours 4 Ni at 2.36 Å, 1 As at 2.67 Å, 5 Eu at 3.18–3.71 Å
Volume 84.2 Å³ per formula unit, formation energy -388 kJ/mol
Same arrangement of atoms: PrNi2P2, TbNi2Si2, NdCo2Ge2, ThFe2Si2

### Eu2As2O5
Space group P1 (No. 1), 9 atoms in the conventional cell
Cell: a = 4.442 Å, b = 4.458 Å, c = 7.034 Å, α = 82.43 °, β = 79.49 °, γ = 84.53 °
Eu ×1; neighbours 6 O at 2.60–2.76 Å
Eu ×1; neighbours 9 O at 2.50–3.24 Å
As ×1; neighbours 3 O at 1.75–1.84 Å
As ×1; neighbours 3 O at 1.73–1.87 Å
O ×1; neighbours 1 As at 1.75 Å, 3 Eu at 2.64–2.66 Å
O ×1; neighbours 1 As at 1.73 Å, 3 Eu at 2.50–2.99 Å
O ×1; neighbours 2 As at 1.84–1.87 Å, 2 Eu at 2.73–2.80 Å
O ×1; neighbours 1 As at 1.75 Å, 4 Eu at 2.63–3.24 Å
O ×1; neighbours 1 As at 1.74 Å, 3 Eu at 2.51–2.94 Å
Volume 135.4 Å³ per formula unit, formation energy -1969 kJ/mol

### Eu4As2O
Space group I4/mmm (No. 139), 14 atoms in the conventional cell
Cell: a = 4.775 Å, c = 16.047 Å
Eu ×4; neighbours 2 O at 2.39 Å, 4 As at 3.22 Å
Eu ×4; neighbours 1 O at 2.79 Å, 5 As at 3.07–3.43 Å
As ×4; neighbours 9 Eu at 3.07–3.43 Å
O ×2; neighbours 6 Eu at 2.39–2.79 Å
Volume 182.9 Å³ per formula unit, formation energy -1235 kJ/mol
Same arrangement of atoms: Ba4Sb2O, Ca4Sb2O, Ca4Bi2O, Yb4Sb2O

### Eu2Pt3As3
Space group Cm (No. 8), 16 atoms in the conventional cell
Cell: a = 19.893 Å, b = 4.102 Å, c = 4.354 Å, β = 99.72 °
Eu ×2; neighbours 6 As at 3.05–3.35 Å, 7 Pt at 3.13–3.55 Å, 5 Eu at 4.10–4.94 Å
Eu ×2; neighbours 6 As at 3.09–3.28 Å, 7 Pt at 3.10–3.60 Å, 5 Eu at 4.10–4.94 Å
As ×2; neighbours 4 Pt at 2.38–2.42 Å, 4 Eu at 3.16–3.32 Å
As ×2; neighbours 3 Pt at 2.42–2.48 Å, 1 As at 2.84 Å, 4 Eu at 3.09–3.28 Å
As ×2; neighbours 3 Pt at 2.44–2.51 Å, 1 As at 2.84 Å, 4 Eu at 3.05–3.35 Å
Pt ×2; neighbours 3 As at 2.42 Å, 5 Eu at 3.27–3.55 Å
Pt ×2; neighbours 3 As at 2.38–2.44 Å, 5 Eu at 3.20–3.60 Å
Pt ×2; neighbours 4 As at 2.48–2.51 Å, 4 Eu at 3.10–3.49 Å
Volume 175.1 Å³ per formula unit, formation energy -639 kJ/mol

### EuPtAs
Space group I4_1md (No. 109), 12 atoms in the conventional cell
Cell: a = 4.235 Å, c = 14.751 Å
Eu ×4; neighbours 6 As at 3.23–3.26 Å, 6 Pt at 3.24 Å, 8 Eu at 4.24–4.25 Å
As ×4; neighbours 3 Pt at 2.45 Å, 6 Eu at 3.23–3.26 Å
Pt ×4; neighbours 3 As at 2.45 Å, 6 Eu at 3.24 Å
Volume 66.1 Å³ per formula unit, formation energy -318 kJ/mol
Same arrangement of atoms: LaRhAs, ErAlSi, NdIrP, ThCoSi

### EuPt2As2
Space group C2/m (No. 12), 20 atoms in the conventional cell
Cell: a = 6.180 Å, b = 6.399 Å, c = 9.708 Å, β = 90.61 °
Eu ×4; neighbours 9 As at 3.20–3.69 Å, 9 Pt at 3.21–3.55 Å, 4 Eu at 4.45 Å
As ×4; neighbours 4 Pt at 2.50 Å, 4 Eu at 3.26 Å
As ×4; neighbours 5 Pt at 2.47–2.58 Å, 5 Eu at 3.20–3.69 Å
Pt ×4; neighbours 4 As at 2.53–2.58 Å, 3 Pt at 2.80–3.12 Å, 4 Eu at 3.21–3.43 Å
Pt ×4; neighbours 5 As at 2.47–2.51 Å, 5 Eu at 3.31–3.55 Å
Volume 96.0 Å³ per formula unit, formation energy -393 kJ/mol